## Crystal structures (computed, ±0.05 eV per atom)

Sr3Ca2P3O12F
Space group P1 (No. 1), 42 atoms in the conventional cell
Cell: a = 7.096 Å, b = 9.508 Å, c = 9.534 Å, α = 119.84 °, β = 90.12 °, γ = 90.13 °
Sr ×1 at 0.2360 0.0159 0.2419
Sr ×1 at 0.7462 0.2576 0.2410
Sr ×1 at 0.7377 0.7603 0.0155
Sr ×1 at 0.7404 0.9822 0.7496
Sr ×1 at 0.9896 0.3329 0.6700
Sr ×1 at 0.4906 0.6669 0.3326
Ca ×1 at 0.4866 0.3362 0.6687
Ca ×1 at 0.9925 0.6778 0.3324
Ca ×1 at 0.2409 0.7447 0.7443
Ca ×1 at 0.2455 0.2426 0.9920
P ×1 at 0.7451 0.6018 0.6306
P ×1 at 0.7465 0.3682 0.9728
P ×1 at 0.7393 0.0342 0.4037
P ×1 at 0.2463 0.3975 0.3676
P ×1 at 0.2418 0.6291 0.0300
P ×1 at 0.2446 0.9688 0.6010
O ×1 at 0.5739 0.6800 0.7416
O ×1 at 0.5789 0.2540 0.9443
O ×1 at 0.5750 0.0698 0.3214
O ×1 at 0.0891 0.3060 0.2441
O ×1 at 0.0677 0.7390 0.0811
O ×1 at 0.0721 0.9184 0.6627
O ×1 at 0.7597 0.6608 0.5074
O ×1 at 0.7648 0.4917 0.1542
O ×1 at 0.7540 0.8506 0.3380
O ×1 at 0.2595 0.3345 0.4877
O ×1 at 0.2535 0.5242 0.8450
O ×1 at 0.2593 0.1549 0.6834
O ×1 at 0.9232 0.6482 0.7373
O ×1 at 0.9261 0.2650 0.9097
O ×1 at 0.9205 0.0996 0.3687
O ×1 at 0.4270 0.3652 0.2687
O ×1 at 0.4165 0.7381 0.0968
O ×1 at 0.4185 0.8967 0.6380
O ×1 at 0.7228 0.4162 0.5438
O ×1 at 0.7165 0.4567 0.8761
O ×1 at 0.7105 0.1248 0.5881
O ×1 at 0.2106 0.5815 0.4583
O ×1 at 0.2293 0.5253 0.1127
O ×1 at 0.2281 0.8883 0.4160
F ×1 at 0.2739 0.9926 0.9757
F ×1 at 0.7933 0.0009 0.0056
Volume 279.0 Å³ per formula unit, formation energy -70.95 eV per formula unit

---

H2NSeO4
Space group P1 (No. 1), 24 atoms in the conventional cell
Cell: a = 4.465 Å, b = 8.232 Å, c = 8.542 Å, α = 99.45 °, β = 91.63 °, γ = 91.99 °
H ×1 at 0.2294 0.0218 0.8725
H ×1 at 0.5238 0.0724 0.1885
H ×1 at 0.2493 0.5369 0.4892
H ×1 at 0.9425 0.0239 0.5779
H ×1 at 0.1950 0.2675 0.3213
H ×1 at 0.8284 0.7570 0.6930
Se ×1 at 0.7983 0.1074 0.9758
Se ×1 at 0.3037 0.3312 0.6371
Se ×1 at 0.7680 0.8039 0.3846
N ×1 at 0.6446 0.6764 0.6686
N ×1 at 0.3488 0.1770 0.3214
N ×1 at 0.2581 0.6239 0.0013
O ×1 at 0.0385 0.9636 0.8975
O ×1 at 0.6572 0.9987 0.1110
O ×1 at 0.5326 0.1158 0.8453
O ×1 at 0.9674 0.2739 0.0587
O ×1 at 0.1227 0.4422 0.5093
O ×1 at 0.9950 0.9086 0.5402
O ×1 at 0.4729 0.1834 0.4656
O ×1 at 0.5498 0.6815 0.5177
O ×1 at 0.4666 0.5631 0.0558
O ×1 at 0.0905 0.5813 0.8892
O ×1 at 0.0186 0.2206 0.6750
O ×1 at 0.9982 0.6740 0.3034
Volume 103.1 Å³ per formula unit, formation energy -3.15 eV per formula unit

## Crystal structures (±5 kJ/mol per atom)

Li6MnV3P6O24
Space group P1 (No. 1), 40 atoms in the conventional cell
Cell: a = 8.342 Å, b = 8.367 Å, c = 8.560 Å, α = 91.56 °, β = 118.35 °, γ = 118.56 °
Li ×1; neighbours 4 O at 1.92–2.09 Å
Li ×1; neighbours 4 O at 1.94–2.13 Å
Li ×1; neighbours 4 O at 1.97–2.17 Å
Li ×1; neighbours 6 O at 2.04–2.38 Å
Li ×1; neighbours 6 O at 2.02–2.47 Å
Li ×1; neighbours 4 O at 1.93–2.15 Å
Mn ×1; neighbours 6 O at 1.91–2.24 Å
V ×1; neighbours 6 O at 1.93–2.05 Å
V ×1; neighbours 6 O at 1.93–2.10 Å
V ×1; neighbours 6 O at 1.91–2.08 Å
P ×1; neighbours 4 O at 1.53 Å
P ×1; neighbours 4 O at 1.50–1.54 Å
P ×1; neighbours 4 O at 1.52–1.56 Å
P ×1; neighbours 4 O at 1.51–1.54 Å
P ×1; neighbours 4 O at 1.51–1.56 Å
P ×1; neighbours 4 O at 1.53 Å
O ×1; neighbours 1 P at 1.54 Å, 1 Li at 1.92 Å, 1 V at 1.98 Å
O ×1; neighbours 1 P at 1.53 Å, 1 V at 2.08 Å, 1 Li at 2.13 Å
O ×1; neighbours 1 P at 1.50 Å, 1 V at 1.93 Å
O ×1; neighbours 1 P at 1.54 Å, 1 Mn at 1.91 Å, 1 Li at 2.02 Å
O ×1; neighbours 1 P at 1.54 Å, 1 Mn at 1.96 Å, 1 Li at 2.02 Å
O ×1; neighbours 1 P at 1.55 Å, 2 Li at 2.01–2.19 Å, 1 V at 2.03 Å
O ×1; neighbours 1 P at 1.53 Å, 1 Li at 1.98 Å, 1 V at 2.02 Å
O ×1; neighbours 1 P at 1.53 Å, 1 V at 1.97 Å, 1 Li at 2.06 Å
O ×1; neighbours 1 P at 1.51 Å, 1 Mn at 2.08 Å, 1 Li at 2.09 Å
O ×1; neighbours 1 P at 1.54 Å, 2 Li at 1.97–2.17 Å, 1 V at 2.10 Å
O ×1; neighbours 1 P at 1.55 Å, 1 V at 1.99 Å, 2 Li at 2.13–2.38 Å
O ×1; neighbours 1 P at 1.53 Å, 1 Mn at 1.91 Å, 1 Li at 2.34 Å
O ×1; neighbours 1 P at 1.53 Å, 1 V at 1.97 Å, 1 Li at 2.32 Å
O ×1; neighbours 1 P at 1.56 Å, 1 Mn at 1.96 Å, 2 Li at 2.17–2.47 Å
O ×1; neighbours 1 P at 1.53 Å, 2 Li at 1.94–2.12 Å, 1 Mn at 2.24 Å
O ×1; neighbours 1 P at 1.52 Å, 1 V at 2.05 Å, 1 Li at 2.15 Å
O ×1; neighbours 1 P at 1.53 Å, 1 V at 1.98 Å, 1 Li at 2.03 Å
O ×1; neighbours 1 P at 1.53 Å, 1 Li at 2.00 Å, 1 V at 2.00 Å
O ×1; neighbours 1 P at 1.56 Å, 1 V at 1.99 Å, 2 Li at 2.04–2.16 Å
O ×1; neighbours 1 P at 1.53 Å, 1 V at 1.98 Å, 1 Li at 2.03 Å
O ×1; neighbours 1 P at 1.54 Å, 1 V at 1.93 Å, 1 Li at 2.04 Å
O ×1; neighbours 1 P at 1.51 Å, 1 V at 1.91 Å
O ×1; neighbours 1 P at 1.53 Å, 1 V at 2.05 Å, 1 Li at 2.14 Å
O ×1; neighbours 1 P at 1.54 Å, 1 Li at 1.93 Å, 1 V at 1.98 Å
Volume 436.2 Å³ per formula unit, formation energy -9990 kJ/mol

---

Ba2NCl
Space group R-3m (No. 166), 12 atoms in the conventional cell
Cell: a = 4.085 Å, c = 22.547 Å
Ba ×6; neighbours 3 N at 2.78 Å, 3 Cl at 3.28 Å
N ×3; neighbours 6 Ba at 2.78 Å
Cl ×3; neighbours 6 Ba at 3.28 Å
Volume 108.6 Å³ per formula unit, formation energy -608 kJ/mol
Same arrangement of atoms: TlErO2, Mg2NCl, TlInS2, RbLuSe2

---

CsFeS2O8
Space group P-3 (No. 147), 12 atoms in the conventional cell
Cell: a = 4.869 Å, c = 8.661 Å
Cs ×1; neighbours 12 O at 3.06–3.54 Å
Fe ×1; neighbours 6 O at 1.99 Å
S ×2; neighbours 4 O at 1.45–1.48 Å
O ×2; neighbours 1 S at 1.45 Å, 3 Cs at 3.06 Å
O ×6; neighbours 1 S at 1.48 Å, 1 Fe at 1.99 Å, 1 Cs at 3.54 Å
Volume 177.8 Å³ per formula unit, formation energy -2095 kJ/mol
Same arrangement of atoms: RbAlSe2O8, RbCrS2O8, CsFeSe2O8

---

SrLaCl5
Space group Pmma (No. 51), 14 atoms in the conventional cell
Cell: a = 14.363 Å, b = 4.293 Å, c = 6.313 Å
Sr ×2; neighbours 8 Cl at 2.85–3.73 Å
La ×2; neighbours 8 Cl at 2.84–2.97 Å
Cl ×2; neighbours 2 La at 2.84 Å, 2 Sr at 3.73 Å
Cl ×4; neighbours 1 Sr at 2.94 Å, 2 La at 2.97 Å
Cl ×4; neighbours 2 Sr at 2.85 Å, 1 La at 2.90 Å
Volume 194.6 Å³ per formula unit, formation energy -1854 kJ/mol

---

Li3MnVP3O12
Space group P1 (No. 1), 40 atoms in the conventional cell
Cell: a = 8.238 Å, b = 8.241 Å, c = 8.907 Å, α = 90.68 °, β = 116.01 °, γ = 119.86 °
Li ×1; neighbours 4 O at 1.84–2.23 Å
Li ×1; neighbours 4 O at 1.90–2.14 Å
Li ×1; neighbours 4 O at 1.87–2.29 Å
Li ×1; neighbours 4 O at 1.89–2.13 Å
Li ×1; neighbours 4 O at 1.91–2.05 Å
Li ×1; neighbours 4 O at 1.87–2.18 Å
Mn ×1; neighbours 6 O at 2.04–2.22 Å
Mn ×1; neighbours 6 O at 1.88–2.21 Å
V ×1; neighbours 6 O at 1.77–2.01 Å
V ×1; neighbours 6 O at 1.95–2.07 Å
P ×1; neighbours 4 O at 1.47–1.58 Å
P ×1; neighbours 4 O at 1.48–1.57 Å
P ×1; neighbours 4 O at 1.51–1.56 Å
P ×1; neighbours 4 O at 1.50–1.58 Å
P ×1; neighbours 4 O at 1.49–1.58 Å
P ×1; neighbours 4 O at 1.51–1.56 Å
O ×1; neighbours 1 P at 1.56 Å, 2 Li at 1.95–2.03 Å, 1 V at 2.07 Å
O ×1; neighbours 1 P at 1.53 Å, 1 Li at 1.90 Å, 1 Mn at 2.07 Å
O ×1; neighbours 1 P at 1.58 Å, 1 V at 1.77 Å
O ×1; neighbours 1 P at 1.56 Å, 1 V at 1.93 Å, 1 Li at 1.93 Å
O ×1; neighbours 1 P at 1.57 Å, 2 Li at 1.90–2.18 Å, 1 V at 2.02 Å
O ×1; neighbours 1 P at 1.55 Å, 1 V at 1.95 Å, 1 Li at 2.13 Å
O ×1; neighbours 1 P at 1.47 Å, 1 Mn at 2.04 Å
O ×1; neighbours 1 P at 1.53 Å, 1 Mn at 1.88 Å
O ×1; neighbours 1 P at 1.48 Å, 1 Mn at 2.07 Å
O ×1; neighbours 1 P at 1.56 Å, 1 Li at 1.93 Å, 1 V at 1.94 Å
O ×1; neighbours 1 P at 1.52 Å, 1 Li at 1.84 Å, 1 Mn at 2.21 Å
O ×1; neighbours 1 P at 1.51 Å, 1 Li at 1.87 Å, 1 Mn at 2.14 Å
O ×1; neighbours 1 P at 1.50 Å, 1 Mn at 1.92 Å
O ×1; neighbours 1 P at 1.51 Å, 1 Li at 1.87 Å, 1 Mn at 2.20 Å
O ×1; neighbours 1 P at 1.54 Å, 1 Li at 1.95 Å, 1 V at 2.00 Å
O ×1; neighbours 1 P at 1.49 Å, 1 Mn at 2.10 Å
O ×1; neighbours 1 P at 1.54 Å, 2 Li at 1.91–2.12 Å, 1 Mn at 2.22 Å
O ×1; neighbours 1 P at 1.53 Å, 1 Mn at 1.95 Å, 1 Li at 2.29 Å
O ×1; neighbours 1 P at 1.58 Å, 2 Li at 1.96–2.14 Å, 1 V at 1.98 Å
O ×1; neighbours 1 P at 1.58 Å, 1 V at 2.01 Å, 2 Li at 2.01–2.23 Å
O ×1; neighbours 1 P at 1.55 Å, 1 Li at 1.95 Å, 1 V at 1.97 Å
O ×1; neighbours 1 P at 1.55 Å, 2 Li at 2.01–2.05 Å, 1 V at 2.07 Å
O ×1; neighbours 1 P at 1.51 Å, 1 Li at 1.89 Å, 1 Mn at 2.18 Å
O ×1; neighbours 1 P at 1.56 Å, 1 V at 1.92 Å, 1 Li at 1.97 Å
Volume 225.1 Å³ per formula unit, formation energy -4899 kJ/mol

---

Sr2GdVO6
Space group Fm-3m (No. 225), 40 atoms in the conventional cell
Cell: a = 8.148 Å
Sr ×8; neighbours 12 O at 2.89 Å
Gd ×4; neighbours 6 O at 2.21 Å
V ×4; neighbours 6 O at 1.87 Å
O ×24; neighbours 1 V at 1.87 Å, 1 Gd at 2.21 Å, 4 Sr at 2.89 Å
Volume 135.2 Å³ per formula unit, formation energy -2980 kJ/mol
Same arrangement of atoms: Sr2NiIrO6, Sr2EuNbO6, Rb2LiIrF6, K2CuNdBr6

---

LiNiS2O8
Space group P1 (No. 1), 36 atoms in the conventional cell
Cell: a = 7.992 Å, b = 8.160 Å, c = 8.609 Å, α = 64.63 °, β = 62.59 °, γ = 61.34 °
Li ×1; neighbours 6 O at 2.04–2.41 Å
Li ×1; neighbours 4 O at 1.93–1.95 Å
Li ×1; neighbours 4 O at 1.91–2.02 Å
Ni ×1; neighbours 6 O at 1.99–2.12 Å
Ni ×1; neighbours 6 O at 1.87–2.24 Å
Ni ×1; neighbours 6 O at 1.85–2.07 Å
S ×1; neighbours 4 O at 1.45–1.49 Å
S ×1; neighbours 4 O at 1.43–1.52 Å
S ×1; neighbours 4 O at 1.44–1.51 Å
S ×1; neighbours 4 O at 1.44–1.51 Å
S ×1; neighbours 4 O at 1.44–1.52 Å
S ×1; neighbours 4 O at 1.44–1.50 Å
O ×1; neighbours 1 S at 1.44 Å, 1 Ni at 2.01 Å
O ×1; neighbours 1 S at 1.44 Å, 1 Ni at 2.02 Å
O ×1; neighbours 1 S at 1.45 Å, 2 Li at 1.93–2.05 Å
O ×1; neighbours 1 S at 1.44 Å, 1 Ni at 2.01 Å
O ×1; neighbours 1 S at 1.49 Å, 1 Li at 1.95 Å, 1 Ni at 2.06 Å
O ×1; neighbours 1 S at 1.45 Å, 1 Ni at 1.99 Å
O ×1; neighbours 1 S at 1.48 Å, 1 Li at 1.94 Å, 1 Ni at 2.12 Å
O ×1; neighbours 1 S at 1.43 Å, 1 Li at 2.04 Å
O ×1; neighbours 1 S at 1.47 Å, 1 Li at 1.91 Å, 1 Ni at 2.05 Å
O ×1; neighbours 1 S at 1.49 Å, 1 Ni at 1.92 Å
O ×1; neighbours 1 S at 1.46 Å, 2 Li at 1.95–2.17 Å
O ×1; neighbours 1 S at 1.47 Å, 1 Li at 2.09 Å
O ×1; neighbours 1 S at 1.52 Å, 1 Ni at 1.90 Å, 1 Li at 2.02 Å
O ×1; neighbours 1 S at 1.51 Å, 1 Ni at 1.85 Å
O ×1; neighbours 1 S at 1.45 Å, 2 Li at 1.93–2.04 Å
O ×1; neighbours 1 S at 1.51 Å, 1 Ni at 1.87 Å
O ×1; neighbours 1 S at 1.44 Å, 1 Ni at 2.07 Å
O ×1; neighbours 1 S at 1.52 Å, 1 Ni at 2.24 Å
O ×1; neighbours 1 S at 1.50 Å, 1 Ni at 1.91 Å
O ×1; neighbours 1 S at 1.45 Å, 2 Li at 1.91–2.41 Å
O ×1; neighbours 1 S at 1.47 Å, 1 Ni at 1.89 Å
O ×1; neighbours 1 S at 1.50 Å, 1 Ni at 1.87 Å
O ×1; neighbours 1 S at 1.44 Å, 1 Ni at 1.98 Å
O ×1; neighbours 1 S at 1.49 Å, 1 Ni at 1.87 Å
Volume 140.5 Å³ per formula unit, formation energy -1744 kJ/mol

---

Y3Co2Si3
Space group Cmcm (No. 63), 32 atoms in the conventional cell
Cell: a = 4.089 Å, b = 10.403 Å, c = 13.590 Å
Y ×4; neighbours 5 Si at 2.87–3.18 Å, 4 Co at 3.18 Å, 8 Y at 3.47–4.09 Å
Y ×8; neighbours 7 Si at 2.92–3.29 Å, 4 Co at 2.96–3.09 Å, 7 Y at 3.47–4.09 Å
Co ×8; neighbours 4 Si at 2.34–2.61 Å, 6 Y at 2.96–3.18 Å, 2 Co at 3.09 Å
Si ×4; neighbours 2 Co at 2.61 Å, 7 Y at 2.87–3.18 Å
Si ×8; neighbours 3 Co at 2.34–2.39 Å, 6 Y at 2.87–3.29 Å
Volume 144.5 Å³ per formula unit, formation energy -621 kJ/mol